# Crystal structures of Na2MgV2O4F4 (computed, ±7 meV/atom)

A) Pm, 158.6 Å³ per formula unit, energy above the lowest 0 meV/atom; a = 6.545 Å, b = 3.746 Å, c = 6.754 Å, β = 106.7 °
   Na: 5 F at 2.24–2.40 Å, 1 O at 2.41 Å
   Mg: 1 F at 1.95 Å, 4 O at 2.05–2.14 Å
   V: 4 O at 1.65–2.20 Å, 2 F at 1.91–2.05 Å
   O: 1 to 3 V at 1.65–2.20 Å, 0 to 2 Mg at 2.05–2.14 Å, 0 to 1 Na at 2.41 Å
   F: 1 V at 1.91–2.05 Å, 2 to 3 Na at 2.24–2.40 Å, 0 to 1 Mg at 1.95 Å

B) Pm, 150.2 Å³ per formula unit, energy above the lowest 2 meV/atom; a = 6.390 Å, b = 3.817 Å, c = 6.866 Å, β = 116.3 °
   Na: 5 to 6 F at 2.11–2.59 Å, 2 O at 2.24–3.03 Å
   Mg: 4 O at 1.97–2.40 Å, 2 F at 2.00–2.19 Å
   V: 4 O at 1.63–2.18 Å, 2 F at 1.91–2.09 Å
   O: 1 to 3 V at 1.63–2.18 Å, 0 to 2 Mg at 1.97–2.40 Å, 1 Na at 2.24–3.03 Å
   F: 1 V at 1.91–2.09 Å, 2 to 3 Na at 2.11–2.59 Å, 0 to 1 Mg at 2.00–2.19 Å

---

# Crystal structures of Na2Mn2O3

A) P2_1, 97.7 Å³ per formula unit, relative energy 28 meV/atom; a = 5.659 Å, b = 6.344 Å, c = 6.023 Å, β = 115.3 °
   Na (0.672, 0.355, 0.722): 5 O at 2.30–2.72 Å
   Na (0.185, 0.124, 0.757): 4 O at 2.34–2.56 Å
   Mn (0.719, 0.119, 0.199): 4 O at 1.98–2.10 Å
   Mn (0.215, 0.379, 0.179): 4 O at 1.98–2.12 Å
   O (0.266, 0.543, 0.477): 2 Mn at 1.98 Å, 3 Na at 2.39–2.45 Å
   O (0.509, 0.874, 0.963): 3 Mn at 2.04–2.10 Å, 3 Na at 2.34–2.52 Å
   O (0.987, 0.606, 0.914): 3 Mn at 2.02–2.12 Å, 3 Na at 2.30–2.72 Å

B) P4_32_12, 95.0 Å³ per formula unit, relative energy 0 meV/atom; a = 6.358 Å, c = 9.398 Å
   Na (0.522, 0.741, 0.361): 4 O at 2.29–2.42 Å
   Mn (0.747, 0.041, 0.635): 4 O at 1.98–2.11 Å
   O (0.189, 0.189, 0.000): 2 Mn at 1.98 Å, 2 Na at 2.29 Å
   O (0.744, 0.000, 0.855): 3 Mn at 2.05–2.11 Å, 3 Na at 2.36–2.42 Å

---

# Crystal structures of Na2MnP2O7 (±8 kJ/mol)

1) P1, 149.7 Å³ per formula unit, relative energy 0.0 kJ/mol; a = 6.636 Å, b = 9.532 Å, c = 10.942 Å, α = 64.9 °, β = 85.9 °, γ = 73.1 °
   Na: 4 to 8 O at 2.20–2.99 Å
   Mn: 6 O at 2.07–2.40 Å
   P: 4 O at 1.50–1.65 Å
   O: 1 to 2 P at 1.50–1.65 Å, 0 to 3 Na at 2.20–2.99 Å, 0 to 2 Mn at 2.07–2.40 Å

2) P-1, 158.3 Å³ per formula unit, relative energy 31.1 kJ/mol; a = 5.675 Å, b = 7.074 Å, c = 8.454 Å, α = 80.6 °, β = 74.7 °, γ = 76.7 °
   Na: 5 to 6 O at 2.23–2.80 Å
   Mn: 5 O at 2.04–2.28 Å
   P: 4 O at 1.50–1.63 Å
   O: 1 to 2 P at 1.50–1.63 Å, 0 to 2 Mn at 2.04–2.28 Å, 0 to 3 Na at 2.23–2.80 Å

3) P-1, 143.5 Å³ per formula unit, relative energy 1.7 kJ/mol; a = 5.304 Å, b = 6.553 Å, c = 9.370 Å, α = 110.0 °, β = 95.5 °, γ = 106.3 °
   Na: 7 to 8 O at 2.27–2.99 Å
   Mn: 6 O at 2.12–2.22 Å
   P: 4 O at 1.50–1.62 Å
   O: 1 to 2 P at 1.50–1.62 Å, 0 to 2 Mn at 2.12–2.22 Å, 1 to 4 Na at 2.27–2.99 Å

---

# Crystal structures of Na2MoO4 (±1.1 kcal/mol)

a) Fd-3m, 92.7 Å³ per formula unit, energy above the lowest 0.0 kcal/mol; a = 9.051 Å; origin choice 2
   Na (0.500, 0.000, 0.000): 6 O at 2.38 Å
   Mo (0.375, 0.875, 0.375): 4 O at 1.77 Å
   O (0.238, 0.238, 0.238): 1 Mo at 1.77 Å, 3 Na at 2.38 Å

b) Fddd, 103.9 Å³ per formula unit, energy above the lowest 5.6 kcal/mol; a = 6.369 Å, b = 10.306 Å, c = 12.658 Å; origin choice 2
   Na (0.875, 0.195, 0.875): 6 O at 2.29–2.63 Å
   Mo (0.375, 0.875, 0.375): 4 O at 1.77 Å
   O (0.782, 0.229, 0.702): 1 Mo at 1.77 Å, 3 Na at 2.29–2.63 Å

c) Ama2, 102.7 Å³ per formula unit, energy above the lowest 8.7 kcal/mol; a = 7.227 Å, b = 10.661 Å, c = 5.334 Å
   Na (0.750, 0.371, 0.005): 5 O at 2.29–2.94 Å
   Na (0.500, 0.500, 0.525): 6 O at 2.37–2.68 Å
   Mo (0.250, 0.304, 0.019): 4 O at 1.76–1.80 Å
   O (0.054, 0.374, 0.884): 1 Mo at 1.76 Å, 2 Na at 2.29–2.37 Å
   O (0.250, 0.139, 0.954): 1 Mo at 1.80 Å, 4 Na at 2.37–2.94 Å
   O (0.250, 0.339, 0.342): 1 Mo at 1.76 Å, 3 Na at 2.39–2.68 Å

---

# Crystal structures of Na2Nb3O6 (±1.7 kcal/mol)

A) P-31c, 130.1 Å³ per formula unit, energy above the lowest 0.0 kcal/mol
   Na: 6 O at 2.35–2.37 Å
   Nb: 6 O at 2.09–2.12 Å
   O: 3 Nb at 2.09–2.12 Å, 2 Na at 2.35–2.37 Å

B) P-1, 131.4 Å³ per formula unit, energy above the lowest 73.5 kcal/mol
   Na: 6 O at 2.19–2.77 Å
   Nb: 5 to 6 O at 1.95–2.37 Å, 2 to 3 Nb at 2.71–2.88 Å
   O: 2 to 3 Nb at 1.95–2.37 Å, 1 to 3 Na at 2.19–2.77 Å

---

# Crystal structures of Na2NiCPO7 (±8 kJ/mol)

A) P1, 141.8 Å³ per formula unit, energy above the lowest 16.0 kJ/mol; a = 8.184 Å, b = 8.242 Å, c = 8.701 Å, α = 91.1 °, β = 90.7 °, γ = 104.8 °
   Na: 7 O at 2.20–3.04 Å
   Ni: 6 O at 1.86–2.13 Å
   P: 4 O at 1.51–1.57 Å
   C: 3 O at 1.23–1.33 Å
   O: 0 to 1 C at 1.23–1.33 Å, 1 to 3 Na at 2.20–3.04 Å, 0 to 1 Ni at 1.86–2.13 Å, 0 to 1 P at 1.51–1.57 Å
B) Pc, 140.1 Å³ per formula unit, energy above the lowest 29.0 kJ/mol; a = 10.008 Å, b = 6.403 Å, c = 9.989 Å, β = 118.9 °
   Na: 6 to 7 O at 2.24–2.94 Å
   Ni: 6 O at 1.84–2.14 Å
   P: 4 O at 1.51–1.57 Å
   C: 3 O at 1.23–1.32 Å
   O: 0 to 1 C at 1.23–1.32 Å, 0 to 1 Ni at 1.84–2.14 Å, 1 to 3 Na at 2.24–2.94 Å, 0 to 1 P at 1.51–1.57 Å
C) P2_1/m, 141.7 Å³ per formula unit, energy above the lowest 0.0 kJ/mol; a = 4.965 Å, b = 6.633 Å, c = 8.609 Å, β = 91.8 °
   Na: 7 O at 2.28–2.80 Å
   Ni: 6 O at 1.89–2.08 Å
   P: 4 O at 1.52–1.57 Å
   C: 3 O at 1.22–1.31 Å
   O: 0 to 1 C at 1.22–1.31 Å, 2 Na at 2.28–2.80 Å, 0 to 1 Ni at 1.89–2.08 Å, 0 to 1 P at 1.52–1.57 Å
D) P1, 142.6 Å³ per formula unit, energy above the lowest 19.0 kJ/mol; a = 6.590 Å, b = 9.860 Å, c = 9.999 Å, α = 61.4 °, β = 89.7 °, γ = 89.6 °
   Na: 7 O at 2.18–3.05 Å
   Ni: 6 O at 1.86–2.11 Å
   P: 4 O at 1.51–1.58 Å
   C: 3 O at 1.21–1.31 Å
   O: 0 to 1 C at 1.21–1.31 Å, 0 to 1 Ni at 1.86–2.11 Å, 1 to 3 Na at 2.18–3.05 Å, 0 to 1 P at 1.51–1.58 Å
E) P1, 141.8 Å³ per formula unit, energy above the lowest 15.7 kJ/mol; a = 8.181 Å, b = 8.214 Å, c = 9.888 Å, α = 107.1 °, β = 106.7 °, γ = 104.3 °
   Na: 5 to 7 O at 2.25–2.89 Å
   Ni: 6 O at 1.87–2.18 Å
   P: 4 O at 1.51–1.58 Å
   C: 3 O at 1.22–1.32 Å
   O: 0 to 1 C at 1.22–1.32 Å, 1 to 3 Na at 2.25–2.89 Å, 0 to 1 P at 1.51–1.58 Å, 0 to 1 Ni at 1.87–2.18 Å
F) P1, 142.2 Å³ per formula unit, energy above the lowest 19.9 kJ/mol; a = 6.600 Å, b = 9.795 Å, c = 9.952 Å, α = 62.2 °, β = 89.8 °, γ = 89.8 °
   Na: 6 to 7 O at 2.24–2.96 Å
   Ni: 6 O at 1.87–2.12 Å
   P: 4 O at 1.51–1.58 Å
   C: 3 O at 1.22–1.31 Å
   O: 0 to 1 C at 1.22–1.31 Å, 0 to 1 Ni at 1.87–2.12 Å, 1 to 3 Na at 2.24–2.96 Å, 0 to 1 P at 1.51–1.58 Å